Crystal structure (calculated, machine-learned potential, ±0.03 eV/atom)

Cu3As4O6F6
Space group I23 (No. 197), 38 atoms in the conventional cell
Cell: a = 7.971 Å
Cu ×6 at 0.0000 0.0000 0.5000
As ×8 at 0.6460 0.6460 0.6460
O ×12 at 0.0000 0.0000 0.2377
F ×12 at 0.5000 0.7665 0.0000
Volume 253.2 Å³ per formula unit, formation energy -1.582 eV/atom